## Relaxed crystal structures (computed, ±3 kJ/mol per atom)

LiCr4P3O12
Space group P2_12_12_1 (No. 19), 80 atoms in the conventional cell
Cell: a = 6.153 Å, b = 10.393 Å, c = 14.284 Å
Li ×4; neighbours 4 O at 1.98–2.06 Å
Cr ×4; neighbours 4 O at 1.99–2.07 Å
Cr ×4; neighbours 4 O at 1.98–2.07 Å
Cr ×4; neighbours 5 O at 2.05–2.23 Å
Cr ×4; neighbours 5 O at 1.97–2.43 Å
P ×4; neighbours 4 O at 1.51–1.56 Å
P ×4; neighbours 4 O at 1.52–1.56 Å
P ×4; neighbours 4 O at 1.53–1.56 Å
O ×4; neighbours 1 P at 1.53 Å, 2 Cr at 2.15–2.23 Å
O ×4; neighbours 1 P at 1.52 Å, 1 Cr at 1.97 Å, 1 Li at 1.98 Å
O ×4; neighbours 1 P at 1.54 Å, 1 Li at 2.00 Å, 1 Cr at 2.07 Å
O ×4; neighbours 1 P at 1.54 Å, 1 Li at 1.98 Å, 1 Cr at 2.05 Å
O ×4; neighbours 1 P at 1.56 Å, 2 Cr at 2.01–2.06 Å
O ×4; neighbours 1 P at 1.52 Å, 1 Cr at 1.98 Å
O ×4; neighbours 1 P at 1.51 Å, 1 Cr at 1.99 Å
O ×4; neighbours 1 P at 1.55 Å, 2 Cr at 2.06 Å
O ×4; neighbours 1 P at 1.56 Å, 2 Cr at 2.05–2.10 Å
O ×4; neighbours 1 P at 1.53 Å, 2 Cr at 1.99–2.43 Å
O ×4; neighbours 1 P at 1.53 Å, 1 Cr at 2.05 Å, 1 Li at 2.06 Å
O ×4; neighbours 1 P at 1.56 Å, 2 Cr at 2.07 Å
Volume 228.4 Å³ per formula unit, formation energy −4572 kJ/mol

Li3Cr3P4O16
Space group C2/c (No. 15), 104 atoms in the conventional cell
Cell: a = 18.820 Å, b = 6.293 Å, c = 10.299 Å, β = 90.17 °
Li ×8; neighbours 3 O at 1.87–2.41 Å
Li ×4; neighbours 4 O at 1.96–2.20 Å
Cr ×8; neighbours 6 O at 1.93–2.04 Å
Cr ×4; neighbours 6 O at 1.92–1.99 Å
P ×8; neighbours 4 O at 1.50–1.55 Å
P ×8; neighbours 4 O at 1.50–1.58 Å
O ×8; neighbours 1 P at 1.58 Å, 2 Cr at 1.99–2.04 Å
O ×8; neighbours 1 P at 1.55 Å, 1 Cr at 1.93 Å, 1 Li at 2.20 Å
O ×8; neighbours 1 P at 1.55 Å, 1 Cr at 1.95 Å, 1 Li at 1.96 Å
O ×8; neighbours 1 P at 1.50 Å, 2 Li at 1.87–2.08 Å
O ×8; neighbours 1 P at 1.54 Å, 1 Cr at 1.92 Å
O ×8; neighbours 1 P at 1.51 Å, 1 Cr at 1.98 Å, 1 Li at 2.41 Å
O ×8; neighbours 1 P at 1.50 Å, 1 Cr at 1.97 Å
O ×8; neighbours 1 P at 1.58 Å, 2 Cr at 1.94–1.99 Å
Volume 304.9 Å³ per formula unit, formation energy −6347 kJ/mol

LiCrP3O9
Space group P-1 (No. 2), 56 atoms in the conventional cell
Cell: a = 9.364 Å, b = 9.512 Å, c = 9.585 Å, α = 107.27 °, β = 105.56 °, γ = 111.09 °
Li ×2; neighbours 5 O at 1.98–2.18 Å
Li ×2; neighbours 4 O at 2.00–2.26 Å
Cr ×2; neighbours 6 O at 2.00–2.46 Å
Cr ×2; neighbours 6 O at 2.01–2.48 Å
P ×2; neighbours 4 O at 1.47–1.59 Å
P ×2; neighbours 4 O at 1.47–1.60 Å
P ×2; neighbours 4 O at 1.49–1.58 Å
P ×2; neighbours 4 O at 1.47–1.59 Å
P ×2; neighbours 4 O at 1.48–1.59 Å
P ×2; neighbours 4 O at 1.48–1.59 Å
O ×2; neighbours 1 P at 1.50 Å, 1 Cr at 2.05 Å, 1 Li at 2.18 Å
O ×2; neighbours 2 P at 1.58 Å
O ×2; neighbours 2 P at 1.59 Å
O ×2; neighbours 1 P at 1.47 Å, 1 Cr at 2.01 Å
O ×2; neighbours 2 P at 1.57–1.60 Å
O ×2; neighbours 1 P at 1.47 Å, 1 Cr at 2.00 Å
O ×2; neighbours 2 P at 1.58 Å
O ×2; neighbours 1 P at 1.50 Å, 2 Cr at 2.07–2.46 Å
O ×2; neighbours 1 P at 1.49 Å, 2 Cr at 2.04–2.48 Å
O ×2; neighbours 2 P at 1.58–1.59 Å
O ×2; neighbours 2 P at 1.59 Å
O ×2; neighbours 1 P at 1.48 Å, 2 Li at 1.98–2.00 Å
O ×2; neighbours 1 P at 1.48 Å, 1 Li at 2.11 Å, 1 Cr at 2.40 Å
O ×2; neighbours 1 P at 1.47 Å, 1 Cr at 2.01 Å
O ×2; neighbours 1 P at 1.49 Å, 3 Li at 2.02–2.26 Å
O ×2; neighbours 1 P at 1.48 Å, 1 Cr at 2.33 Å
O ×2; neighbours 1 P at 1.50 Å, 1 Li at 2.06 Å, 1 Cr at 2.07 Å
O ×2; neighbours 1 P at 1.49 Å, 1 Li at 1.99 Å, 1 Cr at 2.04 Å
Volume 172.5 Å³ per formula unit, formation energy −3308 kJ/mol